## Crystal structures (computed, ±0.05 eV per atom)

### Mg6H12C14NO24
Space group P2_1 (No. 4), 228 atoms in the conventional cell
Cell: a = 9.772 Å, b = 17.930 Å, c = 18.064 Å, β = 90.00 °
Mg: neighbours 6 O at 2.02–2.10 Å
H: neighbours 1 C at 1.09 Å
C: neighbours 0 to 1 H at 1.09 Å, 0 to 2 O at 1.23–1.28 Å, 0 to 1 N at 1.24 Å
N: neighbours 2 C at 1.24 Å
O: neighbours 1 C at 1.23–1.28 Å, 1 to 2 Mg at 2.02–2.10 Å
Volume 791.3 Å³ per formula unit, formation energy -75.09 eV per formula unit

### MgIn2O4
Space group Imma (No. 74), 28 atoms in the conventional cell
Cell: a = 6.206 Å, b = 6.317 Å, c = 8.791 Å
Mg ×4 at 0.2500 0.7500 0.7500; neighbours 6 O at 2.10 Å
In ×4 at 0.0000 0.2500 0.6305; neighbours 4 O at 2.06 Å
In ×4 at 0.0000 0.0000 0.0000; neighbours 6 O at 2.14 Å
O ×8 at 0.0000 0.0235 0.2428; neighbours 2 In at 2.06–2.14 Å, 2 Mg at 2.11 Å
O ×8 at 0.2646 0.7500 0.5114; neighbours 3 In at 2.06–2.15 Å, 1 Mg at 2.10 Å
Volume 86.2 Å³ per formula unit, formation energy -15.65 eV per formula unit

### SrPd3O4
Space group Pm-3n (No. 223), 16 atoms in the conventional cell
Cell: a = 5.801 Å
Sr ×2 at 0.0000 0.0000 0.0000; neighbours 8 O at 2.51 Å
Pd ×6 at 0.2500 0.5000 0.0000; neighbours 4 O at 2.05 Å
O ×8 at 0.2500 0.7500 0.7500; neighbours 3 Pd at 2.05 Å, 2 Sr at 2.51 Å
Volume 97.6 Å³ per formula unit, formation energy -10.52 eV per formula unit

### He
Space group Im-3m (No. 229), 2 atoms in the conventional cell
Cell: a = 3.258 Å
He ×2 at 0.0000 0.0000 0.0000
Volume 17.3 Å³ per formula unit, formation energy 0.00 eV per formula unit

### Li6V3P8O29
Space group P1 (No. 1), 92 atoms in the conventional cell
Cell: a = 9.550 Å, b = 9.642 Å, c = 13.756 Å, α = 91.60 °, β = 91.00 °, γ = 119.68 °
Li: neighbours 3 to 5 O at 1.85–2.24 Å
V: neighbours 6 O at 1.77–2.02 Å
P: neighbours 4 O at 1.47–1.61 Å
O: neighbours 1 to 2 P at 1.47–1.61 Å, 0 to 3 Li at 1.85–2.24 Å, 0 to 1 V at 1.77–2.02 Å
Volume 549.6 Å³ per formula unit, formation energy -116.40 eV per formula unit

### NaS2O6
Space group Pc (No. 7), 18 atoms in the conventional cell
Cell: a = 5.395 Å, b = 5.083 Å, c = 11.012 Å, β = 119.31 °
Na ×2 at 0.0084 0.8452 0.0021; neighbours 6 O at 2.28–2.56 Å
S ×2 at 0.3325 0.5127 0.3336; neighbours 3 O at 1.41 Å
S ×2 at 0.6634 0.9149 0.6632; neighbours 3 O at 1.47 Å
O ×2 at 0.6231 0.5001 0.3705; neighbours 1 S at 1.42 Å, 1 Na at 2.56 Å
O ×2 at 0.4187 0.9872 0.6805; neighbours 1 S at 1.47 Å, 1 Na at 2.29 Å
O ×2 at 0.1212 0.5334 0.1921; neighbours 1 S at 1.41 Å, 1 Na at 2.45 Å
O ×2 at 0.9386 0.9719 0.7869; neighbours 1 S at 1.47 Å, 1 Na at 2.30 Å
O ×2 at 0.2533 0.5062 0.4385; neighbours 1 S at 1.42 Å, 1 Na at 2.52 Å
O ×2 at 0.6407 0.0129 0.5325; neighbours 1 S at 1.47 Å, 1 Na at 2.28 Å
Volume 131.7 Å³ per formula unit, formation energy -12.25 eV per formula unit

### SrPb
Space group Cmcm (No. 63), 8 atoms in the conventional cell
Cell: a = 5.011 Å, b = 12.068 Å, c = 4.610 Å
Sr ×4 at 0.0000 0.3664 0.2500; neighbours 7 Pb at 3.39–3.64 Å, 8 Sr at 3.96–4.61 Å
Pb ×4 at 0.0000 0.0852 0.2500; neighbours 2 Pb at 3.09 Å, 7 Sr at 3.39–3.64 Å
Volume 69.7 Å³ per formula unit, formation energy -1.39 eV per formula unit

### HAs4N2Cl2O6
Space group P-1 (No. 2), 15 atoms in the conventional cell
Cell: a = 5.219 Å, b = 5.222 Å, c = 10.567 Å, α = 89.58 °, β = 89.83 °, γ = 60.06 °
As ×2 at 0.6659 0.6692 0.7480; neighbours 3 O at 1.81 Å
As ×2 at 0.3326 0.3348 0.7838; neighbours 3 O at 1.69 Å, 1 N at 1.87 Å
H ×1 at 0.0000 0.0000 0.0000
N ×2 at 0.6676 0.6619 0.3928; neighbours 1 As at 1.87 Å
Cl ×2 at 0.9996 0.0079 0.6644
O ×2 at 0.5047 0.9920 0.8486; neighbours 2 As at 1.69–1.81 Å
O ×2 at 0.9905 0.5063 0.8484; neighbours 2 As at 1.69–1.81 Å
O ×2 at 0.5033 0.5060 0.8483; neighbours 2 As at 1.69–1.81 Å
Volume 249.5 Å³ per formula unit, formation energy -2.85 eV per formula unit

* * *

## Crystal structure (±5 kJ/mol per atom)

### CH6N2O3
Space group Pbcn (No. 60), 48 atoms in the conventional cell
Cell: a = 4.745 Å, b = 12.903 Å, c = 6.707 Å
H ×8; neighbours 1 N at 1.01 Å
H ×8; neighbours 1 N at 1.01 Å
H ×8; neighbours 1 O at 1.00 Å
C ×4; neighbours 1 O at 1.26 Å, 2 N at 1.34 Å
N ×8; neighbours 2 H at 1.01 Å, 1 C at 1.34 Å
O ×8; neighbours 1 H at 1.00 Å, 1 O at 1.45 Å
O ×4; neighbours 1 C at 1.26 Å
Volume 102.6 Å³ per formula unit, formation energy -646 kJ/mol

* * *

## CH2N2 polymorphs (±7 meV/atom)

A) P2_1/c, 51.7 Å³ per formula unit, energy above the lowest 0 meV/atom; a = 3.691 Å, b = 12.282 Å, c = 9.121 Å, β = 91.9 °
   H: 1 N at 1.02 Å
   C: 2 N at 1.17–1.31 Å
   N: 0 to 4 H at 1.02 Å, 0 to 2 C at 1.17–1.31 Å

B) Pbca, 50.1 Å³ per formula unit, energy above the lowest 34 meV/atom; a = 6.522 Å, b = 9.210 Å, c = 6.668 Å
   H: 1 N at 1.01 Å
   C: 2 N at 1.17–1.31 Å
   N: 0 to 2 H at 1.01 Å, 1 C at 1.17–1.31 Å

* * *

## Crystal structures (±5 kJ/mol per atom)

RbH6C2PN4O4
Space group Fdd2 (No. 43), 144 atoms in the conventional cell
Cell: a = 10.578 Å, b = 12.587 Å, c = 11.142 Å
Rb ×8 at 0.5000 0.5000 0.2363; neighbours 8 O at 2.89–3.12 Å, 2 N at 3.76 Å
P ×8 at 0.5000 0.5000 0.9163; neighbours 2 O at 1.49 Å, 2 N at 1.68 Å
H ×16 at 0.3881 0.4805 0.5060; neighbours 1 N at 1.01 Å
H ×16 at 0.2818 0.5440 0.6014; neighbours 1 N at 1.01 Å
H ×16 at 0.9282 0.2935 0.5526; neighbours 1 N at 1.02 Å
C ×16 at 0.4154 0.6377 0.5214; neighbours 1 O at 1.25 Å, 2 N at 1.34–1.37 Å
N ×16 at 0.3484 0.5486 0.5368; neighbours 2 H at 1.01 Å, 1 C at 1.34 Å, 1 Rb at 3.76 Å
N ×16 at 0.3754 0.7289 0.5762; neighbours 1 H at 1.02 Å, 1 C at 1.37 Å, 1 P at 1.68 Å
O ×16 at 0.5121 0.6393 0.4568; neighbours 1 C at 1.25 Å, 2 Rb at 2.89–3.02 Å
O ×16 at 0.9706 0.6001 0.4821; neighbours 1 P at 1.49 Å, 2 Rb at 3.00–3.12 Å
Volume 185.4 Å³ per formula unit, formation energy -1674 kJ/mol

C2H9N4O4PS
Space group P-1 (No. 2), 42 atoms in the conventional cell
Cell: a = 4.504 Å, b = 8.275 Å, c = 11.437 Å, α = 88.43 °, β = 87.38 °, γ = 86.71 °
P ×2 at 0.7208 0.3422 0.3931; neighbours 4 O at 1.50–1.58 Å
H ×2 at 0.6926 0.4045 0.5737; neighbours 1 O at 1.00 Å
H ×2 at 0.2827 0.2427 0.3667; neighbours 1 O at 1.01 Å
H ×2 at 0.8351 0.6234 0.2660; neighbours 1 N at 1.03 Å
H ×2 at 0.0766 0.4170 0.1935; neighbours 1 N at 1.02 Å
H ×2 at 0.3062 0.4325 0.0673; neighbours 1 N at 1.01 Å
H ×2 at 0.6385 0.9931 0.3705; neighbours 1 N at 1.01 Å
H ×2 at 0.6907 0.7876 0.4038; neighbours 1 N at 1.01 Å
H ×2 at 0.9522 0.1002 0.2262; neighbours 1 N at 1.02 Å
H ×2 at 0.1052 0.9687 0.1156; neighbours 1 N at 1.02 Å
C ×2 at 0.1474 0.6471 0.1299; neighbours 2 N at 1.32–1.38 Å, 1 S at 1.69 Å
C ×2 at 0.8875 0.8621 0.2503; neighbours 3 N at 1.31–1.36 Å
S ×2 at 0.3369 0.7611 0.0308; neighbours 1 C at 1.69 Å
N ×2 at 0.9576 0.7064 0.2190; neighbours 1 H at 1.03 Å, 2 C at 1.36–1.38 Å
N ×2 at 0.1654 0.4874 0.1275; neighbours 2 H at 1.01 Å, 1 C at 1.32 Å
N ×2 at 0.7105 0.8804 0.3455; neighbours 2 H at 1.01 Å, 1 C at 1.33 Å
N ×2 at 0.9787 0.9885 0.1901; neighbours 2 H at 1.02 Å, 1 C at 1.31 Å
O ×2 at 0.5838 0.5036 0.3546; neighbours 1 P at 1.50 Å
O ×2 at 0.9774 0.2784 0.3148; neighbours 1 P at 1.51 Å
O ×2 at 0.8376 0.3437 0.5203; neighbours 1 H at 1.00 Å, 1 P at 1.57 Å
O ×2 at 0.4790 0.2106 0.4022; neighbours 1 H at 1.01 Å, 1 P at 1.58 Å
Volume 212.5 Å³ per formula unit, formation energy -1553 kJ/mol

C4H17N8O4PS2
Space group P-1 (No. 2), 72 atoms in the conventional cell
Cell: a = 7.558 Å, b = 7.840 Å, c = 12.381 Å, α = 73.31 °, β = 72.98 °, γ = 85.96 °
P ×2 at 0.6257 0.3519 0.3649; neighbours 1 H at 1.40 Å, 3 O at 1.52 Å
H ×2 at 0.9498 0.1561 0.1222; neighbours 1 N at 1.01 Å
H ×2 at 0.5434 0.6514 0.2032; neighbours 1 N at 1.03 Å
H ×2 at 0.2362 0.3494 0.3575; neighbours 1 N at 1.02 Å
H ×2 at 0.4703 0.8417 0.1114; neighbours 1 N at 1.01 Å
H ×2 at 0.2039 0.3187 0.6430; neighbours 1 N at 1.02 Å
H ×2 at 0.2944 0.5496 0.0547; neighbours 1 N at 1.01 Å
H ×2 at 0.5555 0.3542 0.4827; neighbours 1 P at 1.40 Å
H ×2 at 0.1626 0.3993 0.8234; neighbours 1 N at 1.04 Å
H ×2 at 0.0010 0.3392 0.3621; neighbours 1 N at 1.02 Å
H ×2 at 0.2835 0.1026 0.6326; neighbours 1 N at 1.01 Å
H ×2 at 0.4156 0.2383 0.1236; neighbours 1 O at 0.97 Å
H ×2 at 0.4769 0.3642 0.1858; neighbours 1 O at 0.99 Å
H ×2 at 0.4213 0.0964 0.3641; neighbours 1 N at 1.02 Å
H ×2 at 0.6823 0.0978 0.6389; neighbours 1 N at 1.02 Å
H ×2 at 0.1038 0.5116 0.1799; neighbours 1 N at 1.01 Å
H ×2 at 0.8779 0.0909 0.3659; neighbours 1 N at 1.04 Å
H ×2 at 0.7313 0.2523 0.1134; neighbours 1 N at 1.02 Å
C ×2 at 0.1499 0.1097 0.3613; neighbours 3 N at 1.32–1.37 Å
C ×2 at 0.0130 0.1528 0.6411; neighbours 2 N at 1.33–1.38 Å, 1 S at 1.68 Å
C ×2 at 0.2598 0.2063 0.9452; neighbours 2 N at 1.32–1.38 Å, 1 S at 1.70 Å
C ×2 at 0.0566 0.6728 0.0315; neighbours 3 N at 1.31–1.36 Å
S ×2 at 0.2248 0.0445 0.0746; neighbours 1 C at 1.70 Å
S ×2 at 0.1592 0.6998 0.3504; neighbours 1 C at 1.68 Å
N ×2 at 0.1247 0.3151 0.9091; neighbours 1 H at 1.04 Å, 2 C at 1.36 Å
N ×2 at 0.1823 0.1945 0.6380; neighbours 2 H at 1.01 Å, 1 C at 1.33 Å
N ×2 at 0.3110 0.0332 0.3597; neighbours 2 H at 1.02 Å, 1 C at 1.32 Å
N ×2 at 0.1577 0.5639 0.0924; neighbours 2 H at 1.01 Å, 1 C at 1.33 Å
N ×2 at 0.1255 0.2784 0.3609; neighbours 2 H at 1.02 Å, 1 C at 1.32 Å
N ×2 at 0.5748 0.7629 0.1321; neighbours 2 H at 1.01–1.03 Å, 1 C at 1.32 Å
N ×2 at 0.9999 0.0195 0.3639; neighbours 1 H at 1.04 Å, 2 C at 1.37–1.38 Å
N ×2 at 0.8710 0.2452 0.0802; neighbours 2 H at 1.01 Å, 1 C at 1.31 Å
O ×2 at 0.6597 0.1581 0.3653; neighbours 1 P at 1.52 Å
O ×2 at 0.1972 0.5343 0.6852; neighbours 1 P at 1.53 Å
O ×2 at 0.4966 0.3374 0.1101; neighbours 2 H at 0.97–0.99 Å
O ×2 at 0.4783 0.4335 0.3042; neighbours 1 P at 1.53 Å
Volume 335.9 Å³ per formula unit, formation energy -1725 kJ/mol

* * *

## NaH5CO4 polymorphs (±1.7 kcal/mol)

a) P2_1, 102.9 Å³ per formula unit, energy above the lowest 0.0 kcal/mol; a = 7.625 Å, b = 3.600 Å, c = 8.049 Å, β = 111.4 °
   Na: 6 O at 2.34–2.41 Å
   H: 0 to 1 O at 0.97 Å, 0 to 1 C at 1.10 Å
   C: 1 H at 1.10 Å, 2 O at 1.25 Å
   O: 0 to 1 C at 1.25 Å, 0 to 3 Na at 2.34–2.41 Å, 0 to 2 H at 0.97 Å
b) Cmce, 108.3 Å³ per formula unit, energy above the lowest 0.2 kcal/mol; a = 7.023 Å, b = 14.420 Å, c = 8.557 Å
   Na: 6 O at 2.35–2.49 Å
   H: 0 to 1 O at 0.97 Å, 0 to 1 C at 1.10 Å
   C: 1 H at 1.10 Å, 2 O at 1.25 Å
   O: 0 to 1 C at 1.25 Å, 0 to 2 Na at 2.35–2.49 Å, 0 to 2 H at 0.97 Å

* * *

## C4H12Si polymorphs (±3 kcal/mol)

a) Pa-3, 155.7 Å³ per formula unit, relative energy 0.0 kcal/mol; a = 10.759 Å
   Si: 4 C at 1.87 Å
   H: 1 C at 1.09 Å
   C: 3 H at 1.09 Å, 1 Si at 1.87 Å
b) Pnma, 158.5 Å³ per formula unit, relative energy 0.2 kcal/mol; a = 12.827 Å, b = 8.027 Å, c = 6.157 Å
   Si: 4 C at 1.87 Å
   H: 1 C at 1.09 Å
   C: 3 H at 1.09 Å, 1 Si at 1.87 Å

* * *

## EH3CSO7 (P4_3), E = La, Ce, Pr and Nd (±5 kJ/mol per atom)

compound: LaH3CSO7, CeH3CSO7, PrH3CSO7, NdH3CSO7
a (Å): 6.972, 6.940, 6.926, 6.916
c (Å): 11.742, 11.666, 11.614, 11.582
E–O distance (Å): 2.41, 2.38, 2.36, 2.35
energy of formation (kJ/mol): -2357, -2343, -2329, -2331

* * *

## Crystal structures (±0.05 eV per atom)

### HfH14C4NOF5
Space group Pbca (No. 61), 208 atoms in the conventional cell
Cell: a = 9.547 Å, b = 19.372 Å, c = 9.812 Å
Hf ×8 at 0.4003 0.0774 0.9629
H ×8 at 0.2690 0.0024 0.7363
H ×8 at 0.1877 0.0714 0.7568
H ×8 at 0.3653 0.2431 0.5919
H ×8 at 0.2858 0.1612 0.6281
H ×8 at 0.4688 0.1731 0.6547
H ×8 at 0.2604 0.2339 0.3667
H ×8 at 0.3048 0.1618 0.2610
H ×8 at 0.1937 0.1500 0.4055
H ×8 at 0.5038 0.2595 0.4015
H ×8 at 0.6201 0.1925 0.4559
H ×8 at 0.5432 0.1894 0.2891
H ×8 at 0.5314 0.0807 0.5086
H ×8 at 0.3493 0.0620 0.4850
H ×8 at 0.4608 0.0755 0.3410
C ×8 at 0.3794 0.1874 0.5921
C ×8 at 0.2814 0.1788 0.3640
C ×8 at 0.5287 0.2049 0.3945
C ×8 at 0.4395 0.0901 0.4460
N ×8 at 0.4073 0.1652 0.4494
O ×8 at 0.2607 0.0423 0.7961
F ×8 at 0.4437 0.9724 0.9098
F ×8 at 0.4624 0.1490 0.0934
F ×8 at 0.2809 0.1562 0.9045
F ×8 at 0.2565 0.0445 0.0954
F ×8 at 0.5545 0.1032 0.8343
Volume 226.9 Å³ per formula unit, formation energy -30.23 eV per formula unit

---

### HgH36C12N3Te5O5F25
Space group Cc (No. 9), 348 atoms in the conventional cell
Cell: a = 16.000 Å, b = 14.410 Å, c = 16.077 Å, β = 90.07 °
Hg: neighbours 5 O at 2.23–2.34 Å
Te: neighbours 1 O at 1.79 Å, 5 F at 1.85–1.87 Å
H: neighbours 1 C at 1.08 Å
C: neighbours 3 H at 1.08 Å, 1 N at 1.49 Å
N: neighbours 4 C at 1.49 Å
O: neighbours 1 Te at 1.79 Å, 1 Hg at 2.23–2.34 Å
F: neighbours 1 Te at 1.85–1.87 Å
Volume 926.7 Å³ per formula unit, formation energy -81.87 eV per formula unit

* * *

## Crystal structure (±5 kJ/mol per atom)

### CH6NO3P
Space group P2_1/c (No. 14), 144 atoms in the conventional cell
Cell: a = 7.154 Å, b = 15.071 Å, c = 13.311 Å, β = 114.93 °
P ×4 at 0.3410 0.6953 0.6353
P ×4 at 0.5639 0.0180 0.7774
P ×4 at 0.6812 0.8367 0.3464
H ×4 at 0.8913 0.4747 0.0461
H ×4 at 0.1951 0.6038 0.0644
H ×4 at 0.1937 0.2963 0.7786
H ×4 at 0.1120 0.5672 0.2332
H ×4 at 0.8983 0.3277 0.1133
H ×4 at 0.3523 0.8129 0.4701
H ×4 at 0.9104 0.1209 0.1537
H ×4 at 0.8358 0.3180 0.7455
H ×4 at 0.9264 0.5307 0.5692
H ×4 at 0.6730 0.8723 0.9387
H ×4 at 0.1241 0.3140 0.4673
H ×4 at 0.8925 0.5874 0.6771
H ×4 at 0.2381 0.0949 0.3065
H ×4 at 0.1794 0.1589 0.3907
H ×4 at 0.3151 0.0258 0.9225
H ×4 at 0.6242 0.0370 0.4615
H ×4 at 0.7188 0.3892 0.1328
H ×4 at 0.6479 0.8168 0.0410
C ×4 at 0.9307 0.3716 0.7389
C ×4 at 0.7702 0.4280 0.9989
C ×4 at 0.1823 0.4328 0.4091
N ×4 at 0.1501 0.3515 0.8089
N ×4 at 0.7571 0.3591 0.0746
N ×4 at 0.7496 0.6471 0.5206
O ×4 at 0.3112 0.9833 0.2883
O ×4 at 0.6554 0.9357 0.2948
O ×4 at 0.4743 0.4343 0.6773
O ×4 at 0.1544 0.2076 0.6758
O ×4 at 0.4714 0.7682 0.0827
O ×4 at 0.1297 0.7709 0.1008
O ×4 at 0.3067 0.1595 0.5404
O ×4 at 0.4598 0.7946 0.2681
O ×4 at 0.6627 0.0885 0.8773
Volume 108.5 Å³ per formula unit, formation energy -1192 kJ/mol

* * *

## RH6C2O6 (P2_1/c), R = Mn, Fe, Ni and Zn (±0.05 eV per atom)

| compound | a (Å) | b (Å) | c (Å) | β (°) | volume per formula unit (Å³) | formation energy from the elements (eV per formula unit) |
| --- | --- | --- | --- | --- | --- | --- |
| MnH6C2O6 | 8.767 | 7.140 | 9.598 | 97.8 | 148.8 | -18.23 |
| FeH6C2O6 | 8.688 | 7.062 | 9.410 | 97.5 | 143.1 | -16.81 |
| NiH6C2O6 | 8.535 | 6.932 | 9.245 | 98.0 | 135.4 | -16.48 |
| ZnH6C2O6 | 8.625 | 7.016 | 9.313 | 98.0 | 139.5 | -17.44 |